# Relaxed crystal structures (calculated, machine-learned potential, ±1.2 kcal/mol per atom)

### MgLu2Nb2O8
Space group P1 (No. 1), 13 atoms in the conventional cell
Cell: a = 5.129 Å, b = 5.305 Å, c = 6.004 Å, α = 88.25 °, β = 88.08 °, γ = 85.42 °
Lu ×1 at 0.5029 0.7655 0.8499; neighbours 6 O at 2.13–2.29 Å
Lu ×1 at 0.4938 0.2446 0.1369; neighbours 6 O at 2.15–2.33 Å
Mg ×1 at 0.4871 0.7528 0.3800; neighbours 6 O at 1.97–2.13 Å
Nb ×1 at 0.9891 0.7174 0.3647; neighbours 6 O at 1.95–2.26 Å, 1 Nb at 2.74 Å
Nb ×1 at 0.0160 0.2859 0.6294; neighbours 6 O at 1.89–2.51 Å, 1 Nb at 2.74 Å
O ×1 at 0.7670 0.9026 0.5842; neighbours 2 Nb at 1.95–2.51 Å, 1 Mg at 2.13 Å, 1 Lu at 2.20 Å
O ×1 at 0.7122 0.8811 0.1357; neighbours 1 Mg at 1.97 Å, 1 Nb at 2.13 Å, 2 Lu at 2.15–2.18 Å
O ×1 at 0.2691 0.6133 0.1447; neighbours 1 Nb at 1.98 Å, 1 Mg at 2.02 Å, 2 Lu at 2.19–2.27 Å
O ×1 at 0.2570 0.5826 0.6070; neighbours 1 Mg at 2.01 Å, 2 Nb at 2.08–2.10 Å, 1 Lu at 2.25 Å
O ×1 at 0.7516 0.4317 0.3695; neighbours 2 Nb at 2.02–2.18 Å, 1 Mg at 2.09 Å, 1 Lu at 2.26 Å
O ×1 at 0.7593 0.3926 0.8467; neighbours 1 Nb at 1.89 Å, 2 Lu at 2.29–2.33 Å
O ×1 at 0.2754 0.1186 0.8593; neighbours 1 Nb at 2.08 Å, 2 Lu at 2.13–2.19 Å
O ×1 at 0.2194 0.0614 0.3897; neighbours 1 Mg at 2.05 Å, 2 Nb at 2.09–2.26 Å, 1 Lu at 2.28 Å
Volume 162.7 Å³ per formula unit, formation energy -920 kcal/mol

### Mg2NdLu
Space group Fm-3m (No. 225), 16 atoms in the conventional cell
Cell: a = 7.560 Å
Nd ×4 at 0.5000 0.0000 0.0000; neighbours 8 Mg at 3.27 Å, 6 Lu at 3.78 Å
Lu ×4 at 0.0000 0.0000 0.0000; neighbours 8 Mg at 3.27 Å, 6 Nd at 3.78 Å
Mg ×8 at 0.7500 0.2500 0.2500; neighbours 4 Lu at 3.27 Å, 4 Nd at 3.27 Å
Volume 108.0 Å³ per formula unit, formation energy -9 kcal/mol
Same arrangement of atoms: Li2AuBi, PuHg2In, TmScZn2

### MgLu2TiO6
Space group Fm-3m (No. 225), 40 atoms in the conventional cell
Cell: a = 7.565 Å
Lu ×8 at 0.2500 0.7500 0.2500; neighbours 12 O at 2.67 Å
Mg ×4 at 0.0000 0.5000 0.0000; neighbours 6 O at 1.90 Å
Ti ×4 at 0.5000 0.0000 0.5000; neighbours 6 O at 1.88 Å
O ×24 at 0.7516 0.0000 0.0000; neighbours 1 Ti at 1.88 Å, 1 Mg at 1.90 Å, 4 Lu at 2.67 Å
Volume 108.2 Å³ per formula unit, formation energy -743 kcal/mol
Same arrangement of atoms: Cs2NaAsF6, Pb2InVO6, Rb2HgYBr6, RbK2NdF6

### MgLu6WO12
Space group P1 (No. 1), 20 atoms in the conventional cell
Cell: a = 6.347 Å, b = 6.377 Å, c = 6.400 Å, α = 100.06 °, β = 99.52 °, γ = 99.59 °
Lu ×1 at 0.7030 0.8689 0.3482; neighbours 7 O at 2.16–2.45 Å
Lu ×1 at 0.1426 0.6040 0.3320; neighbours 7 O at 2.18–2.88 Å
Lu ×1 at 0.3494 0.6967 0.8691; neighbours 7 O at 2.16–2.47 Å
Lu ×1 at 0.6055 0.3292 0.1412; neighbours 7 O at 2.19–2.83 Å
Lu ×1 at 0.8657 0.3486 0.6980; neighbours 7 O at 2.15–2.44 Å
Lu ×1 at 0.3256 0.1377 0.6028; neighbours 7 O at 2.18–2.80 Å
Mg ×1 at 0.7282 0.7300 0.7254; neighbours 6 O at 2.08–2.13 Å
W ×1 at 0.0210 0.0216 0.0199; neighbours 6 O at 2.00–2.09 Å
O ×1 at 0.0769 0.9391 0.3189; neighbours 1 W at 2.06 Å, 3 Lu at 2.23–2.38 Å
O ×1 at 0.6955 0.9094 0.0193; neighbours 1 W at 2.07 Å, 1 Mg at 2.08 Å, 3 Lu at 2.16–2.83 Å
O ×1 at 0.4411 0.8112 0.5849; neighbours 1 Mg at 2.08 Å, 4 Lu at 2.20–2.45 Å
O ×1 at 0.0184 0.6969 0.9093; neighbours 1 W at 2.06 Å, 1 Mg at 2.08 Å, 3 Lu at 2.16–2.88 Å
O ×1 at 0.4196 0.5931 0.1723; neighbours 4 Lu at 2.16–2.28 Å
O ×1 at 0.8105 0.5809 0.4414; neighbours 1 Mg at 2.09 Å, 4 Lu at 2.20–2.42 Å
O ×1 at 0.1711 0.4178 0.5929; neighbours 4 Lu at 2.16–2.27 Å
O ×1 at 0.5812 0.4415 0.8120; neighbours 1 Mg at 2.13 Å, 4 Lu at 2.19–2.39 Å
O ×1 at 0.9465 0.3190 0.0759; neighbours 1 W at 2.02 Å, 3 Lu at 2.25–2.44 Å
O ×1 at 0.5904 0.1702 0.4165; neighbours 4 Lu at 2.16–2.27 Å
O ×1 at 0.3162 0.0817 0.9459; neighbours 1 W at 2.00 Å, 3 Lu at 2.24–2.47 Å
O ×1 at 0.9104 0.0211 0.6930; neighbours 1 Mg at 2.08 Å, 1 W at 2.09 Å, 3 Lu at 2.15–2.80 Å
Volume 246.4 Å³ per formula unit, formation energy -1597 kcal/mol

* * *

# Relaxed crystal structure (±5 kJ/mol per atom)

### Mg2PrLu
Space group Fm-3m (No. 225), 16 atoms in the conventional cell
Cell: a = 7.576 Å
Pr ×4; neighbours 8 Mg at 3.28 Å, 6 Lu at 3.79 Å
Lu ×4; neighbours 8 Mg at 3.28 Å, 6 Pr at 3.79 Å
Mg ×8; neighbours 4 Lu at 3.28 Å, 4 Pr at 3.28 Å
Volume 108.7 Å³ per formula unit, formation energy -39 kJ/mol
Same arrangement of atoms: NdAu2Bi, EuCdHg2, Be2PdCu, LiErIn2